Crystal structures (computed, ±3 kJ/mol per atom)

RbMg6BO8
Space group Amm2 (No. 38), 32 atoms in the conventional cell
Cell: a = 6.938 Å, b = 7.497 Å, c = 7.366 Å
Rb ×2 at 0.5000 0.0000 0.9477; neighbours 6 O at 2.46–2.70 Å
Mg ×2 at 0.5000 0.0000 0.5509; neighbours 4 O at 1.98–2.00 Å
Mg ×2 at 0.0000 0.0000 0.5800; neighbours 4 O at 1.96–2.02 Å
Mg ×8 at 0.2365 0.8130 0.2466; neighbours 4 O at 1.98–2.04 Å
B ×2 at 0.0000 0.0000 0.9434; neighbours 4 O at 1.43–1.60 Å
O ×4 at 0.1657 0.0000 0.0596; neighbours 1 B at 1.43 Å, 2 Mg at 2.03 Å, 1 Rb at 2.46 Å
O ×4 at 0.2397 0.0000 0.4404; neighbours 4 Mg at 1.96–2.00 Å
O ×4 at 0.5000 0.2296 0.6895; neighbours 3 Mg at 1.98–2.00 Å, 2 Rb at 2.57–2.70 Å
O ×4 at 0.0000 0.1607 0.8003; neighbours 1 B at 1.60 Å, 3 Mg at 2.02–2.04 Å
Volume 191.6 Å³ per formula unit, formation energy -4141 kJ/mol

Mg6BSbO8
Space group Pm (No. 6), 16 atoms in the conventional cell
Cell: a = 4.635 Å, b = 7.557 Å, c = 4.910 Å, β = 91.83 °
Mg ×1 at 0.3901 0.0000 0.6129; neighbours 6 O at 2.08–2.14 Å
Mg ×1 at 0.4465 0.5000 0.5908; neighbours 5 O at 1.99–2.51 Å
Mg ×2 at 0.4502 0.2226 0.0788; neighbours 4 O at 1.96–2.14 Å
Mg ×2 at 0.9441 0.2359 0.5077; neighbours 4 O at 1.95–2.14 Å
B ×1 at 0.9813 0.0000 0.9925; neighbours 4 O at 1.48–1.53 Å
Sb ×1 at 0.9400 0.5000 0.0698; neighbours 2 O at 2.05–2.11 Å
O ×2 at 0.1134 0.1512 0.8525; neighbours 1 B at 1.48 Å, 3 Mg at 1.95–2.10 Å
O ×2 at 0.5132 0.2490 0.4745; neighbours 4 Mg at 1.97–2.09 Å
O ×1 at 0.6621 0.0000 0.9585; neighbours 1 B at 1.48 Å, 3 Mg at 2.04–2.08 Å
O ×1 at 0.4899 0.5000 0.9957; neighbours 3 Mg at 1.99–2.14 Å, 1 Sb at 2.11 Å
O ×1 at 0.0618 0.0000 0.2968; neighbours 1 B at 1.53 Å, 3 Mg at 2.14 Å
O ×1 at 0.9866 0.5000 0.6561; neighbours 1 Sb at 2.05 Å, 4 Mg at 2.13–2.51 Å
Volume 171.9 Å³ per formula unit, formation energy -3943 kJ/mol

Mg14BSiO16
Space group Pmm2 (No. 25), 32 atoms in the conventional cell
Cell: a = 8.373 Å, b = 8.488 Å, c = 4.170 Å
Mg ×1 at 0.0000 0.0000 0.9865; neighbours 6 O at 2.04–2.28 Å
Mg ×1 at 0.0000 0.5000 0.9981; neighbours 6 O at 1.92–2.21 Å
Mg ×2 at 0.5000 0.2713 0.4757; neighbours 6 O at 2.07–2.31 Å
Mg ×2 at 0.0000 0.2537 0.4937; neighbours 6 O at 2.09–2.15 Å
Mg ×2 at 0.7494 0.0000 0.4815; neighbours 6 O at 2.08–2.12 Å
Mg ×2 at 0.7455 0.5000 0.4996; neighbours 6 O at 2.09–2.26 Å
Mg ×4 at 0.7454 0.2595 0.9941; neighbours 6 O at 2.05–2.21 Å
Si ×1 at 0.5000 0.0000 0.9252; neighbours 5 O at 1.65–1.93 Å
B ×1 at 0.5000 0.5000 0.0588; neighbours 1 O at 1.40 Å
O ×2 at 0.7282 0.0000 0.9838; neighbours 1 Si at 1.93 Å, 5 Mg at 2.08–2.28 Å
O ×2 at 0.7709 0.5000 0.0009; neighbours 5 Mg at 1.92–2.10 Å
O ×4 at 0.7461 0.2498 0.4943; neighbours 6 Mg at 2.07–2.13 Å
O ×1 at 0.5000 0.0000 0.5232; neighbours 1 Si at 1.68 Å, 4 Mg at 2.10–2.31 Å
O ×1 at 0.5000 0.5000 0.7236; neighbours 1 B at 1.40 Å, 4 Mg at 2.20–2.26 Å
O ×1 at 0.0000 0.0000 0.4874; neighbours 6 Mg at 2.08–2.15 Å
O ×1 at 0.0000 0.5000 0.4987; neighbours 6 Mg at 2.08–2.13 Å
O ×2 at 0.5000 0.1910 0.9938; neighbours 1 Si at 1.65 Å, 4 Mg at 2.12–2.27 Å
O ×2 at 0.0000 0.2399 0.9934; neighbours 6 Mg at 2.04–2.21 Å
Volume 296.4 Å³ per formula unit, formation energy -8684 kJ/mol

MgSmB5O10
Space group P2_1/c (No. 14), 68 atoms in the conventional cell
Cell: a = 8.614 Å, b = 7.562 Å, c = 12.377 Å, β = 130.99 °
Sm ×4 at 0.0513 0.1871 0.2359; neighbours 10 O at 2.30–2.91 Å
Mg ×4 at 0.4789 0.9102 0.3746; neighbours 6 O at 2.05–2.30 Å
B ×4 at 0.0923 0.8280 0.1085; neighbours 4 O at 1.46–1.48 Å
B ×4 at 0.3494 0.5796 0.2641; neighbours 4 O at 1.46–1.48 Å
B ×4 at 0.5184 0.8115 0.0866; neighbours 3 O at 1.36 Å
B ×4 at 0.2729 0.4681 0.5525; neighbours 4 O at 1.45–1.50 Å
B ×4 at 0.1556 0.5963 0.0019; neighbours 3 O at 1.34–1.39 Å
O ×4 at 0.6819 0.9154 0.1906; neighbours 2 B at 1.37–1.46 Å, 1 Sm at 2.52 Å
O ×4 at 0.3217 0.8712 0.0086; neighbours 2 B at 1.36–1.50 Å, 1 Sm at 2.63 Å
O ×4 at 0.0870 0.3952 0.4139; neighbours 2 B at 1.47–1.49 Å, 2 Sm at 2.56–2.61 Å
O ×4 at 0.2067 0.7164 0.2377; neighbours 2 B at 1.47 Å, 1 Mg at 2.30 Å, 1 Sm at 2.46 Å
O ×4 at 0.5717 0.6493 0.0720; neighbours 1 B at 1.36 Å, 2 Mg at 2.06 Å, 1 Sm at 2.48 Å
O ×4 at 0.0264 0.7759 0.4856; neighbours 2 B at 1.39–1.46 Å, 1 Sm at 2.45 Å
O ×4 at 0.5549 0.6526 0.3718; neighbours 2 B at 1.45 Å, 1 Mg at 2.06 Å
O ×4 at 0.3188 0.5352 0.1345; neighbours 2 B at 1.36–1.48 Å, 1 Mg at 2.05 Å
O ×4 at 0.1181 0.9569 0.3831; neighbours 1 B at 1.34 Å, 2 Sm at 2.30–2.38 Å
O ×4 at 0.2331 0.9752 0.1470; neighbours 2 B at 1.48 Å, 1 Mg at 2.20 Å, 1 Sm at 2.91 Å
Volume 152.1 Å³ per formula unit, formation energy -4979 kJ/mol